Polymorphs of DyAgSn (computed, from a machine-learned potential, ±0.5 kcal/mol)

a) C2/m, 72.0 Å³ per formula unit, energy above the lowest 21.7 kcal/mol
   Dy: 5 Ag at 3.09 Å, 5 Sn at 3.22–3.27 Å, 4 Dy at 3.67–4.27 Å
   Ag: 3 Ag at 2.91–2.99 Å, 1 Sn at 2.93 Å, 5 Dy at 3.09 Å
   Sn: 3 Sn at 2.92–2.94 Å, 1 Ag at 2.93 Å, 5 Dy at 3.22–3.27 Å
b) P6_3mc, 68.7 Å³ per formula unit, energy above the lowest 0.0 kcal/mol
   Dy: 6 Ag at 3.04–3.50 Å, 6 Sn at 3.13–3.38 Å, 8 Dy at 3.66–4.66 Å
   Ag: 4 Sn at 2.76–3.01 Å, 6 Dy at 3.04–3.50 Å
   Sn: 4 Ag at 2.76–3.01 Å, 6 Dy at 3.13–3.38 Å

---

Polymorphs of Dy2Fe12Al5 (±3 kcal/mol)

A) R3m, 268.3 Å³ per formula unit, relative energy 0.0 kcal/mol; a = 8.565 Å, c = 12.671 Å
   Dy (0.000, 0.000, 0.337): 4 Al at 2.99–3.07 Å, 15 Fe at 3.06–3.39 Å, 1 Dy at 4.01 Å
   Dy (0.000, 0.000, 0.654): 12 Fe at 3.07–3.39 Å, 7 Al at 3.10–3.27 Å, 1 Dy at 4.01 Å
   Al (0.000, 0.000, 0.101): 1 Al at 2.57 Å, 12 Fe at 2.60–2.79 Å, 1 Dy at 2.99 Å
   Al (0.000, 0.000, 0.898): 4 Al at 2.57–2.71 Å, 9 Fe at 2.62–2.80 Å, 1 Dy at 3.10 Å
   Al (0.164, 0.327, 0.486): 8 Fe at 2.51–2.64 Å, 1 Al at 2.71 Å, 3 Dy at 3.07–3.27 Å
   Fe (0.835, 0.669, 0.169): 6 Fe at 2.44–2.49 Å, 4 Al at 2.51–2.62 Å, 2 Dy at 3.25–3.39 Å
   Fe (0.829, 0.658, 0.515): 6 Fe at 2.44–2.64 Å, 3 Al at 2.51–2.61 Å, 3 Dy at 3.09–3.39 Å
   Fe (0.377, 0.333, 0.334): 6 Fe at 2.45–2.64 Å, 4 Al at 2.64–2.80 Å, 2 Dy at 3.06 Å
B) P6_3/mmc, 269.6 Å³ per formula unit, relative energy 29.8 kcal/mol; a = 8.593 Å, c = 8.433 Å
   Dy (0.000, 0.000, 0.750): 18 Fe at 2.91–3.32 Å, 2 Dy at 4.22 Å
   Dy (0.667, 0.333, 0.250): 8 Al at 2.99–3.26 Å, 12 Fe at 3.04–3.20 Å
   Al (0.667, 0.333, 0.895): 4 Al at 2.45–2.63 Å, 9 Fe at 2.72–2.93 Å, 1 Dy at 2.99 Å
   Al (0.500, 0.000, 0.000): 8 Fe at 2.51–2.54 Å, 2 Al at 2.63 Å, 2 Dy at 3.26 Å
   Fe (0.353, 0.029, 0.750): 7 Fe at 2.52–3.28 Å, 4 Al at 2.54–2.93 Å, 2 Dy at 2.91–3.04 Å
   Fe (0.836, 0.673, 0.017): 6 Fe at 2.45–2.58 Å, 3 Al at 2.51–2.72 Å, 3 Dy at 3.13–3.32 Å

---

Polymorphs of DyAlO3 (±0.8 kcal/mol)

a) Pm-3m, 49.4 Å³ per formula unit, energy above the lowest 12.5 kcal/mol; a = 3.669 Å
   Dy (0.000, 0.000, 0.000): 12 O at 2.59 Å
   Al (0.500, 0.500, 0.500): 6 O at 1.83 Å
   O (0.500, 0.500, 0.000): 2 Al at 1.83 Å, 4 Dy at 2.59 Å

b) R-3c, 50.1 Å³ per formula unit, energy above the lowest 2.8 kcal/mol; a = 5.246 Å, c = 12.602 Å
   Dy (0.000, 0.000, 0.250): 12 O at 2.25–3.00 Å
   Al (0.667, 0.333, 0.333): 6 O at 1.88 Å
   O (0.905, 0.667, 0.417): 2 Al at 1.88 Å, 4 Dy at 2.25–3.00 Å

c) Pnma, 50.5 Å³ per formula unit, energy above the lowest 0.0 kcal/mol; a = 5.298 Å, b = 7.358 Å, c = 5.178 Å
   Dy (0.451, 0.250, 0.011): 12 O at 2.26–3.22 Å
   Al (0.000, 0.500, 0.000): 6 O at 1.89–1.91 Å
   O (0.980, 0.750, 0.081): 2 Al at 1.89 Å, 4 Dy at 2.26–3.06 Å
   O (0.707, 0.043, 0.207): 2 Al at 1.90 Å, 4 Dy at 2.28–3.22 Å

---

Crystal structure (±5 kJ/mol per atom)

Ni6Dy3Al2H9
Space group Im-3m (No. 229), 80 atoms in the conventional cell
Cell: a = 9.149 Å
Dy ×12; neighbours 10 H at 2.12–3.12 Å
Al ×8; neighbours 2 H at 1.86 Å
Ni ×24; neighbours 3 H at 1.68–2.07 Å
H ×16; neighbours 1 Al at 1.86 Å, 3 Dy at 2.12 Å
H ×12; neighbours 4 Ni at 1.68 Å, 4 Dy at 3.12 Å
H ×6; neighbours 4 Ni at 2.07 Å, 2 Dy at 2.12 Å
H ×2; neighbours 6 Dy at 2.45 Å
Volume 191.5 Å³ per formula unit, formation energy -800 kJ/mol
Same arrangement of atoms: Ni6Sm3Al2H9, Ni6Gd3Al2H9, Ni6Y3Al2H9